Crystal structures (calculated, from a machine-learned potential, ±5 kJ/mol per atom)

Mg4IrN4
Space group P-1 (No. 2), 18 atoms in the conventional cell
Cell: a = 5.331 Å, b = 5.363 Å, c = 8.192 Å, α = 74.34 °, β = 86.54 °, γ = 69.96 °
Mg ×2; neighbours 4 N at 2.05–2.10 Å
Mg ×2; neighbours 4 N at 2.13–2.16 Å
Mg ×2; neighbours 5 N at 2.11–2.26 Å
Mg ×2; neighbours 5 N at 2.13–2.24 Å
Ir ×2; neighbours 4 N at 1.81–2.09 Å
N ×2; neighbours 5 Mg at 2.08–2.24 Å, 1 Ir at 2.09 Å
N ×2; neighbours 1 Ir at 1.81 Å, 3 Mg at 2.05–2.13 Å
N ×2; neighbours 1 Ir at 2.09 Å, 5 Mg at 2.10–2.23 Å
N ×2; neighbours 1 Ir at 2.05 Å, 5 Mg at 2.07–2.26 Å
Volume 105.9 Å³ per formula unit, formation energy -275 kJ/mol

---

Mg2IrN3
Space group Cmcm (No. 63), 24 atoms in the conventional cell
Cell: a = 10.716 Å, b = 6.295 Å, c = 4.256 Å
Mg ×8; neighbours 5 N at 2.13–2.23 Å
Ir ×4; neighbours 5 N at 1.92–2.15 Å
N ×8; neighbours 1 Ir at 1.92 Å, 4 Mg at 2.13 Å
N ×4; neighbours 3 Ir at 1.92–2.15 Å, 2 Mg at 2.23 Å
Volume 71.8 Å³ per formula unit, formation energy -47 kJ/mol

---

Crystal structure

### MgNd4Ir
Space group F-43m (No. 216), 96 atoms in the conventional cell
Cell: a = 13.975 Å
Nd ×16; neighbours 3 Ir at 2.88 Å, 9 Nd at 3.56–3.80 Å, 3 Mg at 3.57 Å
Nd ×24; neighbours 2 Ir at 2.86 Å, 2 Mg at 3.61 Å, 10 Nd at 3.70–3.76 Å
Nd ×24; neighbours 2 Mg at 3.39 Å, 2 Ir at 3.56 Å, 10 Nd at 3.56–3.72 Å
Mg ×16; neighbours 3 Mg at 3.12 Å, 9 Nd at 3.39–3.61 Å
Ir ×16; neighbours 9 Nd at 2.86–3.56 Å
Volume 170.6 Å³ per formula unit, formation energy -205 kJ/mol
Same arrangement of atoms: Ho4PtCd, Ho4IrIn, Pr4NiCd, Lu4PtCd